## Relaxed crystal structure (computed, machine-learned potential, ±0.05 eV/atom)

### Eu5Pd2
Space group C2/c (No. 15), 28 atoms in the conventional cell
Cell: a = 17.045 Å, b = 6.939 Å, c = 7.842 Å, β = 97.20 °
Eu ×8; neighbours 3 Pd at 3.01–3.67 Å, 12 Eu at 3.79–4.35 Å
Eu ×8; neighbours 3 Pd at 3.06–3.31 Å, 11 Eu at 3.67–4.35 Å
Eu ×4; neighbours 4 Pd at 3.12 Å, 10 Eu at 3.67–4.14 Å
Pd ×8; neighbours 8 Eu at 3.01–3.67 Å
Volume 230.0 Å³ per formula unit, formation energy -0.448 eV/atom


## Relaxed crystal structures

### C4H8I4Si
Space group P2_12_12_1 (No. 19), 136 atoms in the conventional cell
Cell: a = 9.287 Å, b = 9.312 Å, c = 26.691 Å
Si ×4 at 0.2793 0.4947 0.8163; neighbours 4 C at 1.87 Å
Si ×4 at 0.7891 0.0039 0.9423; neighbours 4 C at 1.87 Å
H ×4 at 0.5350 0.4752 0.8458; neighbours 1 C at 1.09 Å
H ×4 at 0.5061 0.6418 0.8151; neighbours 1 C at 1.09 Å
H ×4 at 0.2966 0.2412 0.7854; neighbours 1 C at 1.09 Å
H ×4 at 0.1322 0.2702 0.8176; neighbours 1 C at 1.09 Å
H ×4 at 0.2422 0.5287 0.9081; neighbours 1 C at 1.09 Å
H ×4 at 0.0810 0.5667 0.8748; neighbours 1 C at 1.09 Å
H ×4 at 0.2458 0.5357 0.7247; neighbours 1 C at 1.09 Å
H ×4 at 0.2036 0.6935 0.7588; neighbours 1 C at 1.09 Å
H ×4 at 0.6143 0.9876 0.8709; neighbours 1 C at 1.09 Å
H ×4 at 0.5892 0.8434 0.9134; neighbours 1 C at 1.09 Å
H ×4 at 0.6539 0.2275 0.9637; neighbours 1 C at 1.09 Å
H ×4 at 0.7384 0.1565 0.0178; neighbours 1 C at 1.09 Å
H ×4 at 0.9928 0.0497 0.8828; neighbours 1 C at 1.09 Å
H ×4 at 0.9996 0.1707 0.9343; neighbours 1 C at 1.09 Å
H ×4 at 0.9374 0.7854 0.9581; neighbours 1 C at 1.09 Å
H ×4 at 0.8054 0.8042 0.0057; neighbours 1 C at 1.09 Å
C ×4 at 0.4780 0.5284 0.8153; neighbours 2 H at 1.09 Å, 1 Si at 1.87 Å, 1 I at 2.16 Å
C ×4 at 0.2462 0.2969 0.8167; neighbours 2 H at 1.09 Å, 1 Si at 1.87 Å, 1 I at 2.15 Å
C ×4 at 0.1981 0.5754 0.8740; neighbours 2 H at 1.09 Å, 1 Si at 1.87 Å, 1 I at 2.15 Å
C ×4 at 0.1979 0.5767 0.7591; neighbours 2 H at 1.09 Å, 1 Si at 1.87 Å, 1 I at 2.15 Å
C ×4 at 0.6689 0.9127 0.8959; neighbours 2 H at 1.09 Å, 1 Si at 1.87 Å, 1 I at 2.16 Å
C ×4 at 0.6829 0.1288 0.9831; neighbours 2 H at 1.09 Å, 1 Si at 1.88 Å, 1 I at 2.15 Å
C ×4 at 0.9285 0.1127 0.9089; neighbours 2 H at 1.09 Å, 1 Si at 1.87 Å, 1 I at 2.15 Å
C ×4 at 0.8792 0.8624 0.9812; neighbours 2 H at 1.09 Å, 1 Si at 1.88 Å, 1 I at 2.16 Å
I ×4 at 0.5705 0.4441 0.7473; neighbours 1 C at 2.16 Å
I ×4 at 0.3359 0.1995 0.8829; neighbours 1 C at 2.15 Å
I ×4 at 0.2451 0.8015 0.8789; neighbours 1 C at 2.15 Å
I ×4 at 0.9731 0.5264 0.7532; neighbours 1 C at 2.15 Å
I ×4 at 0.7933 0.7735 0.8479; neighbours 1 C at 2.16 Å
I ×4 at 0.4801 0.0367 0.0054; neighbours 1 C at 2.15 Å
I ×4 at 0.8266 0.2758 0.8641; neighbours 1 C at 2.15 Å
I ×4 at 0.0406 0.9513 0.0303; neighbours 1 C at 2.16 Å
Volume 288.6 Å³ per formula unit, formation energy -0.073 eV/atom

---

### ZnH7C2PN4O5
Space group P2_1/c (No. 14), 80 atoms in the conventional cell
Cell: a = 13.492 Å, b = 5.029 Å, c = 10.528 Å, β = 96.61 °
Zn ×4 at 0.5009 0.8013 0.1419; neighbours 4 O at 1.92–1.98 Å
P ×4 at 0.3725 0.7785 0.3799; neighbours 4 O at 1.51–1.57 Å
H ×4 at 0.0505 0.0110 0.4246; neighbours 1 N at 1.02 Å
H ×4 at 0.1585 0.8533 0.3805; neighbours 1 N at 1.02 Å
H ×4 at 0.2319 0.5462 0.4796; neighbours 1 N at 1.02 Å
H ×4 at 0.1510 0.0893 0.7644; neighbours 1 N at 1.01 Å
H ×4 at 0.0713 0.3531 0.7064; neighbours 1 N at 1.01 Å
H ×4 at 0.2926 0.0155 0.6820; neighbours 1 N at 1.02 Å
H ×4 at 0.3256 0.2049 0.5512; neighbours 1 N at 1.02 Å
C ×4 at 0.1003 0.6908 0.5329; neighbours 1 O at 1.24 Å, 2 N at 1.33–1.39 Å
C ×4 at 0.1982 0.3100 0.6247; neighbours 3 N at 1.31–1.36 Å
N ×4 at 0.1012 0.8610 0.4359; neighbours 2 H at 1.02 Å, 1 C at 1.33 Å
N ×4 at 0.1789 0.5101 0.5391; neighbours 1 H at 1.02 Å, 2 C at 1.36–1.39 Å
N ×4 at 0.1356 0.2503 0.7083; neighbours 2 H at 1.01 Å, 1 C at 1.32 Å
N ×4 at 0.2801 0.1704 0.6198; neighbours 2 H at 1.02 Å, 1 C at 1.31 Å
O ×4 at 0.6098 0.5779 0.1076; neighbours 1 P at 1.53 Å, 1 Zn at 1.92 Å
O ×4 at 0.4503 0.6555 0.2960; neighbours 1 P at 1.57 Å, 2 Zn at 1.97 Å
O ×4 at 0.3920 0.8578 0.0111; neighbours 1 P at 1.54 Å, 1 Zn at 1.92 Å
O ×4 at 0.2680 0.7111 0.3203; neighbours 1 P at 1.51 Å
O ×4 at 0.0374 0.6889 0.6096; neighbours 1 C at 1.24 Å
Volume 177.4 Å³ per formula unit, formation energy -0.984 eV/atom

---

### MgCu4O6
Space group Cmcm (No. 63), 44 atoms in the conventional cell
Cell: a = 2.899 Å, b = 9.686 Å, c = 14.467 Å
Mg ×4 at 0.0000 0.1622 0.2500; neighbours 6 O at 2.03–2.22 Å
Cu ×8 at 0.0000 0.3622 0.5442; neighbours 6 O at 1.88–2.10 Å
Cu ×8 at 0.5000 0.4097 0.1354; neighbours 6 O at 1.93–2.14 Å
O ×4 at 0.5000 0.5000 0.0000; neighbours 6 Cu at 2.07–2.14 Å
O ×8 at 0.5000 0.0504 0.3394; neighbours 3 Cu at 1.88–2.02 Å, 2 Mg at 2.22 Å
O ×8 at 0.0000 0.2859 0.4197; neighbours 5 Cu at 1.95–2.10 Å
O ×4 at 0.5000 0.3085 0.2500; neighbours 2 Cu at 1.93 Å, 2 Mg at 2.03 Å
Volume 101.6 Å³ per formula unit, formation energy -0.986 eV/atom

---

### CaUP2O8
Space group Pnma (No. 62), 48 atoms in the conventional cell
Cell: a = 13.896 Å, b = 6.949 Å, c = 6.118 Å
Ca ×4 at 0.8824 0.7500 0.3899; neighbours 8 O at 2.34–2.56 Å
U ×4 at 0.6282 0.7500 0.6247; neighbours 8 O at 2.30–2.47 Å
P ×4 at 0.8729 0.7500 0.8927; neighbours 4 O at 1.53 Å
P ×4 at 0.6298 0.7500 0.1249; neighbours 4 O at 1.53 Å
O ×4 at 0.5405 0.7500 0.2728; neighbours 1 P at 1.53 Å, 1 Ca at 2.41 Å, 1 U at 2.47 Å
O ×4 at 0.7133 0.7500 0.2896; neighbours 1 P at 1.54 Å, 1 U at 2.37 Å, 1 Ca at 2.43 Å
O ×8 at 0.3695 0.4218 0.0335; neighbours 1 P at 1.54 Å, 1 Ca at 2.34 Å, 1 U at 2.41 Å
O ×4 at 0.2909 0.7500 0.7747; neighbours 1 P at 1.53 Å, 1 U at 2.34 Å, 1 Ca at 2.41 Å
O ×4 at 0.4672 0.7500 0.7384; neighbours 1 P at 1.54 Å, 1 U at 2.34 Å, 1 Ca at 2.56 Å
O ×8 at 0.3691 0.9266 0.4563; neighbours 1 P at 1.54 Å, 1 U at 2.30 Å, 1 Ca at 2.45 Å
Volume 147.7 Å³ per formula unit, formation energy -3.191 eV/atom

---

### Na3LiBe2F8
Space group P2_1/c (No. 14), 56 atoms in the conventional cell
Cell: a = 6.462 Å, b = 9.506 Å, c = 9.901 Å, β = 93.84 °
Na ×4 at 0.6362 0.2229 0.3637; neighbours 7 F at 2.27–2.67 Å
Na ×4 at 0.8350 0.9328 0.6089; neighbours 8 F at 2.28–2.85 Å
Na ×4 at 0.3505 0.3876 0.5798; neighbours 7 F at 2.24–2.72 Å
Li ×4 at 0.0478 0.1293 0.8067; neighbours 4 F at 1.84–1.87 Å
Be ×4 at 0.6242 0.5785 0.8416; neighbours 4 F at 1.53–1.57 Å
Be ×4 at 0.1042 0.8362 0.9099; neighbours 4 F at 1.54–1.56 Å
F ×4 at 0.8522 0.2179 0.6916; neighbours 1 Be at 1.55 Å, 1 Li at 1.85 Å, 2 Na at 2.34–2.83 Å
F ×4 at 0.3159 0.1847 0.7702; neighbours 1 Be at 1.57 Å, 1 Li at 1.87 Å, 3 Na at 2.38–2.85 Å
F ×4 at 0.3064 0.9024 0.9722; neighbours 1 Be at 1.54 Å, 3 Na at 2.27–2.37 Å
F ×4 at 0.9625 0.9475 0.8365; neighbours 1 Be at 1.55 Å, 1 Li at 1.84 Å, 2 Na at 2.31–2.35 Å
F ×4 at 0.0172 0.2781 0.4709; neighbours 1 Be at 1.56 Å, 1 Li at 1.87 Å, 3 Na at 2.38–2.67 Å
F ×4 at 0.5424 0.5222 0.2185; neighbours 1 Be at 1.53 Å, 3 Na at 2.24–2.35 Å
F ×4 at 0.8177 0.4905 0.8887; neighbours 1 Be at 1.55 Å, 3 Na at 2.29–2.35 Å
F ×4 at 0.5607 0.6622 0.9641; neighbours 1 Be at 1.53 Å, 3 Na at 2.27–2.38 Å
Volume 151.7 Å³ per formula unit, formation energy -3.327 eV/atom

---

### TiCoSi
Space group P-62m (No. 189), 9 atoms in the conventional cell
Cell: a = 6.022 Å, c = 3.704 Å
Ti ×3 at 0.5673 0.5673 0.0000; neighbours 5 Si at 2.57–2.61 Å, 6 Co at 2.69–2.92 Å, 6 Ti at 3.09–3.70 Å
Co ×3 at 0.7575 0.0000 0.5000; neighbours 4 Si at 2.33–2.36 Å, 2 Co at 2.53 Å, 6 Ti at 2.69–2.92 Å
Si ×2 at 0.6667 0.3333 0.5000; neighbours 3 Co at 2.33 Å, 6 Ti at 2.57 Å
Si ×1 at 0.0000 0.0000 0.0000; neighbours 6 Co at 2.36 Å, 3 Ti at 2.61 Å
Volume 38.8 Å³ per formula unit, formation energy -0.768 eV/atom

---

### BiWSbO6
Space group C2 (No. 5), 36 atoms in the conventional cell
Cell: a = 16.086 Å, b = 5.626 Å, c = 5.470 Å, β = 90.07 °
Bi ×4 at 0.6747 0.9463 0.0101; neighbours 6 O at 2.13–2.83 Å
Sb ×4 at 0.6725 0.4138 0.4910; neighbours 3 O at 1.99–2.08 Å
W ×2 at 0.5000 0.0129 0.5000; neighbours 6 O at 1.77–2.14 Å
W ×2 at 0.0000 0.0095 0.0000; neighbours 6 O at 1.79–2.19 Å
O ×4 at 0.7462 0.2639 0.2431; neighbours 1 Sb at 1.99 Å, 2 Bi at 2.14–2.48 Å
O ×4 at 0.7555 0.7627 0.2559; neighbours 1 Sb at 1.99 Å, 2 Bi at 2.13–2.56 Å
O ×4 at 0.9941 0.3119 0.2511; neighbours 2 W at 1.77–2.19 Å
O ×4 at 0.9934 0.8055 0.2499; neighbours 2 W at 1.79–2.14 Å
O ×4 at 0.6146 0.0835 0.4757; neighbours 1 W at 1.89 Å, 1 Sb at 2.08 Å, 1 Bi at 2.83 Å
O ×4 at 0.6120 0.5831 0.0238; neighbours 1 W at 1.85 Å, 1 Bi at 2.28 Å
Volume 123.7 Å³ per formula unit, formation energy -1.774 eV/atom

---

### Li2Mn3B3O9
Space group P1 (No. 1), 34 atoms in the conventional cell
Cell: a = 6.055 Å, b = 7.645 Å, c = 8.863 Å, α = 109.07 °, β = 106.94 °, γ = 100.43 °
Li ×1 at 0.0135 0.3252 0.2839; neighbours 4 O at 1.87–2.03 Å
Li ×1 at 0.3376 0.9943 0.3989; neighbours 4 O at 1.89–1.99 Å
Li ×1 at 0.6584 0.3447 0.0552; neighbours 4 O at 1.90–2.00 Å
Li ×1 at 0.0067 0.6580 0.7176; neighbours 4 O at 1.88–1.97 Å
Mn ×1 at 0.4020 0.6399 0.6155; neighbours 5 O at 2.05–2.28 Å
Mn ×1 at 0.2972 0.0468 0.7286; neighbours 5 O at 1.88–2.04 Å
Mn ×1 at 0.0454 0.3003 0.9308; neighbours 5 O at 2.08–2.23 Å
Mn ×1 at 0.9680 0.7183 0.0586; neighbours 5 O at 1.90–2.08 Å
Mn ×1 at 0.7017 0.9402 0.2736; neighbours 5 O at 2.02–2.25 Å
Mn ×1 at 0.6088 0.3600 0.3854; neighbours 5 O at 2.05–2.26 Å
B ×1 at 0.7148 0.9788 0.9543; neighbours 3 O at 1.35–1.40 Å
B ×1 at 0.6212 0.3746 0.7231; neighbours 3 O at 1.37 Å
B ×1 at 0.9616 0.6970 0.3875; neighbours 3 O at 1.36–1.40 Å
B ×1 at 0.0560 0.2899 0.6009; neighbours 3 O at 1.35–1.42 Å
B ×1 at 0.3538 0.6310 0.2811; neighbours 3 O at 1.35–1.40 Å
B ×1 at 0.2810 0.0277 0.0481; neighbours 3 O at 1.36–1.40 Å
O ×1 at 0.5406 0.9254 0.7925; neighbours 1 B at 1.38 Å, 2 Mn at 1.92–2.06 Å
O ×1 at 0.3235 0.4903 0.3457; neighbours 1 B at 1.38 Å, 1 Li at 1.87 Å, 2 Mn at 2.14 Å
O ×1 at 0.8613 0.1642 0.0477; neighbours 1 B at 1.35 Å, 2 Li at 1.88–2.00 Å, 1 Mn at 2.09 Å
O ×1 at 0.3349 0.1620 0.9780; neighbours 1 B at 1.40 Å, 1 Li at 1.96 Å, 2 Mn at 2.02–2.21 Å
O ×1 at 0.7467 0.4351 0.8975; neighbours 1 B at 1.38 Å, 1 Li at 1.91 Å, 2 Mn at 2.08–2.23 Å
O ×1 at 0.0915 0.7688 0.5622; neighbours 1 B at 1.38 Å, 1 Li at 1.97 Å, 2 Mn at 2.04–2.28 Å
O ×1 at 0.4614 0.1909 0.6250; neighbours 1 B at 1.37 Å, 1 Li at 1.89 Å, 1 Mn at 1.96 Å
O ×1 at 0.8118 0.5112 0.2928; neighbours 1 B at 1.36 Å, 2 Li at 1.90–2.03 Å, 1 Mn at 2.05 Å
O ×1 at 0.0008 0.8182 0.3031; neighbours 1 B at 1.40 Å, 2 Mn at 1.98–2.17 Å, 1 Li at 1.99 Å
O ×1 at 0.0477 0.1606 0.6848; neighbours 1 B at 1.42 Å, 2 Mn at 1.88–2.10 Å
O ×1 at 0.1893 0.4775 0.6950; neighbours 1 B at 1.35 Å, 1 Li at 1.91 Å, 1 Mn at 2.05 Å
O ×1 at 0.5151 0.8082 0.3824; neighbours 1 B at 1.35 Å, 1 Li at 1.93 Å, 1 Mn at 2.02 Å
O ×1 at 0.9080 0.2223 0.4299; neighbours 1 B at 1.38 Å, 1 Li at 1.91 Å, 2 Mn at 2.05–2.26 Å
O ×1 at 0.2043 0.5871 0.1108; neighbours 1 B at 1.40 Å, 2 Mn at 1.93–2.08 Å
O ×1 at 0.7199 0.8388 0.0234; neighbours 1 B at 1.40 Å, 2 Mn at 1.90–2.14 Å
O ×1 at 0.1138 0.8505 0.9423; neighbours 1 B at 1.36 Å, 1 Li at 1.88 Å, 1 Mn at 1.94 Å
O ×1 at 0.6736 0.4980 0.6451; neighbours 1 B at 1.38 Å, 1 Li at 1.95 Å, 2 Mn at 2.07–2.13 Å
O ×1 at 0.4014 0.0747 0.2203; neighbours 1 B at 1.37 Å, 1 Li at 1.99 Å, 2 Mn at 2.08–2.25 Å
Volume 176.6 Å³ per formula unit, formation energy -2.415 eV/atom